Mixtures of solids and their lowest-energy products at 0 K (computed)

3 MoCl4 + 4 Dy → 3 Mo + 4 DyCl3   -2663 ± 40 kJ/mol
4 CuTe + W → 2 Cu2Te + WTe2   -29 ± 30 kJ/mol
NaBr + AuBr3: no products of lower energy found
2 SiO2 + 5 V → V3Si + V2SiO4   -90 ± 20 kJ/mol
TlCl + CdCl2 → TlCdCl3   -22 ± 4 kJ/mol
GaBr3 + EuBr2: no products of lower energy found
Cr2S3 + Sn: no products of lower energy found
2 PdSe + Th → 2 Pd + ThSe2   -436 ± 18 kJ/mol
NdI3 + Ag: no products of lower energy found
MgF2 + Ta: no products of lower energy found